Relaxed crystal structures (computed, machine-learned potential, ±0.07 eV/atom)

### NaNi4PrO12
Space group Pm (No. 6), 18 atoms in the conventional cell
Cell: a = 4.981 Å, b = 7.121 Å, c = 5.164 Å, β = 91.18 °
Na ×1 at 0.4665 0.0000 0.4181; neighbours 9 O at 2.13–2.94 Å
Pr ×1 at 0.9929 0.5000 0.0554; neighbours 12 O at 2.12–3.32 Å
Ni ×2 at 0.5029 0.2391 0.0038; neighbours 6 O at 1.84–1.93 Å
Ni ×2 at 0.0036 0.2435 0.5122; neighbours 6 O at 1.83–1.92 Å
O ×2 at 0.3049 0.1779 0.7087; neighbours 2 Ni at 1.85 Å, 1 Na at 2.13 Å, 1 Pr at 3.32 Å
O ×2 at 0.7014 0.3156 0.3009; neighbours 2 Ni at 1.89–1.91 Å, 1 Pr at 2.35 Å, 1 Na at 2.61 Å
O ×2 at 0.1774 0.2078 0.1876; neighbours 2 Ni at 1.91 Å, 1 Na at 2.37 Å, 1 Pr at 2.37 Å
O ×2 at 0.7997 0.6986 0.7983; neighbours 2 Ni at 1.86–1.89 Å, 1 Pr at 2.15 Å
O ×1 at 0.4076 0.5000 0.9687; neighbours 2 Ni at 1.93 Å, 2 Pr at 2.12–2.94 Å
O ×1 at 0.6426 0.0000 0.0270; neighbours 2 Ni at 1.84 Å, 1 Na at 2.22 Å
O ×1 at 0.1230 0.5000 0.4902; neighbours 2 Ni at 1.92 Å, 2 Pr at 2.32–3.00 Å
O ×1 at 0.8876 0.0000 0.5179; neighbours 2 Ni at 1.83 Å, 2 Na at 2.15–2.94 Å
Volume 183.1 Å³ per formula unit, formation energy -0.826 eV/atom

### RbNa2NiO2
Space group I4/mmm (No. 139), 12 atoms in the conventional cell
Cell: a = 4.601 Å, c = 9.548 Å
Rb ×2 at 0.0000 0.0000 0.0000; neighbours 10 O at 3.00–3.70 Å
Na ×4 at 0.0000 0.5000 0.7500; neighbours 4 O at 2.38 Å
Ni ×2 at 0.0000 0.0000 0.5000; neighbours 2 O at 1.77 Å
O ×4 at 0.0000 0.0000 0.6855; neighbours 1 Ni at 1.77 Å, 4 Na at 2.38 Å, 5 Rb at 3.00–3.70 Å
Volume 101.0 Å³ per formula unit, formation energy -1.259 eV/atom

### Na2NiSi4O10
Space group P-1 (No. 2), 34 atoms in the conventional cell
Cell: a = 6.923 Å, b = 7.586 Å, c = 9.721 Å, α = 101.06 °, β = 103.03 °, γ = 115.66 °
Na ×2 at 0.3405 0.2430 0.0208; neighbours 7 O at 2.35–2.73 Å
Na ×2 at 0.7413 0.2737 0.4211; neighbours 6 O at 2.31–2.76 Å
Si ×2 at 0.7593 0.0585 0.8037; neighbours 4 O at 1.57–1.64 Å
Si ×2 at 0.9094 0.2873 0.1397; neighbours 4 O at 1.57–1.64 Å
Si ×2 at 0.6061 0.3600 0.7399; neighbours 4 O at 1.59–1.63 Å
Si ×2 at 0.1892 0.3804 0.7513; neighbours 4 O at 1.57–1.64 Å
Ni ×2 at 0.2534 0.3132 0.4237; neighbours 5 O at 2.00–2.11 Å
O ×2 at 0.7863 0.0989 0.9807; neighbours 2 Si at 1.63 Å, 1 Na at 2.35 Å
O ×2 at 0.5894 0.1364 0.7265; neighbours 2 Si at 1.63 Å, 1 Na at 2.76 Å
O ×2 at 0.3467 0.1815 0.2713; neighbours 1 Si at 1.57 Å, 1 Ni at 2.01 Å, 2 Na at 2.50–2.56 Å
O ×2 at 0.9434 0.2114 0.2776; neighbours 1 Si at 1.57 Å, 1 Ni at 2.00 Å, 1 Na at 2.31 Å
O ×2 at 0.5669 0.3925 0.5811; neighbours 1 Si at 1.59 Å, 2 Ni at 2.05–2.11 Å, 1 Na at 2.44 Å
O ×2 at 0.1155 0.3594 0.5810; neighbours 1 Si at 1.57 Å, 1 Ni at 2.03 Å, 2 Na at 2.43–2.52 Å
O ×2 at 0.7476 0.3941 0.1389; neighbours 2 Si at 1.64 Å, 1 Na at 2.41 Å
O ×2 at 0.4238 0.3721 0.8169; neighbours 2 Si at 1.63 Å, 2 Na at 2.45–2.57 Å
O ×2 at 0.1506 0.4595 0.1344; neighbours 2 Si at 1.62 Å, 1 Na at 2.73 Å
O ×2 at 0.0110 0.2023 0.7998; neighbours 2 Si at 1.62 Å, 1 Na at 2.61 Å
Volume 211.7 Å³ per formula unit, formation energy -2.785 eV/atom

### NaNi4SmO12
Space group P4/mmm (No. 123), 18 atoms in the conventional cell
Cell: a = 5.226 Å, c = 7.556 Å
Na ×1 at 0.0000 0.0000 0.0000; neighbours 12 O at 2.61–2.82 Å
Sm ×1 at 0.5000 0.5000 0.5000; neighbours 12 O at 2.47–2.61 Å
Ni ×4 at 0.5000 0.0000 0.7592; neighbours 6 O at 1.82–1.96 Å
O ×8 at 0.7382 0.7382 0.7288; neighbours 2 Ni at 1.86 Å, 1 Sm at 2.47 Å, 1 Na at 2.82 Å
O ×2 at 0.5000 0.0000 0.5000; neighbours 2 Ni at 1.96 Å, 2 Sm at 2.61 Å
O ×2 at 0.5000 0.0000 0.0000; neighbours 2 Ni at 1.82 Å, 2 Na at 2.61 Å
Volume 206.3 Å³ per formula unit, formation energy -0.726 eV/atom

### NaSr12Ni7O23
Space group P1 (No. 1), 43 atoms in the conventional cell
Cell: a = 7.906 Å, b = 9.415 Å, c = 9.559 Å, α = 60.64 °, β = 89.39 °, γ = 89.94 °
Na ×1 at 0.5033 0.0023 0.9968; neighbours 6 O at 2.29–2.34 Å
Sr ×1 at 0.2700 0.2901 0.0379; neighbours 8 O at 2.35–3.24 Å
Sr ×1 at 0.2691 0.6757 0.2928; neighbours 7 O at 2.33–2.78 Å
Sr ×1 at 0.2652 0.0337 0.6721; neighbours 8 O at 2.33–3.26 Å
Sr ×1 at 0.7423 0.9701 0.6966; neighbours 8 O at 2.53–2.81 Å
Sr ×1 at 0.7422 0.3313 0.9772; neighbours 8 O at 2.50–3.23 Å
Sr ×1 at 0.7287 0.7105 0.3248; neighbours 7 O at 2.44–2.79 Å
Sr ×1 at 0.9950 0.0339 0.2946; neighbours 8 O at 2.33–3.10 Å
Sr ×1 at 0.0018 0.6748 0.0160; neighbours 7 O at 2.34–2.66 Å
Sr ×1 at 0.0061 0.2923 0.6882; neighbours 7 O at 2.34–2.63 Å
Sr ×1 at 0.5095 0.9928 0.3711; neighbours 8 O at 2.54–2.76 Å
Sr ×1 at 0.5183 0.6368 0.9955; neighbours 8 O at 2.46–2.76 Å
Sr ×1 at 0.5257 0.3681 0.6355; neighbours 8 O at 2.51–2.77 Å
Ni ×1 at 0.1609 0.9947 0.0029; neighbours 6 O at 1.86–1.97 Å
Ni ×1 at 0.8458 0.9976 0.0019; neighbours 6 O at 1.86–1.97 Å
Ni ×1 at 0.0820 0.3355 0.3335; neighbours 5 O at 1.84–2.01 Å
Ni ×1 at 0.8345 0.6670 0.6544; neighbours 3 O at 1.81–1.83 Å
Ni ×1 at 0.3993 0.3307 0.3364; neighbours 6 O at 1.87–1.93 Å
Ni ×1 at 0.4300 0.6627 0.6718; neighbours 3 O at 1.81 Å
Ni ×1 at 0.7265 0.3147 0.3385; neighbours 5 O at 1.99–2.09 Å
O ×1 at 0.2393 0.3588 0.4749; neighbours 2 Ni at 1.93 Å, 4 Sr at 2.57–2.77 Å
O ×1 at 0.2474 0.1616 0.3598; neighbours 2 Ni at 1.92–2.01 Å, 4 Sr at 2.57–2.70 Å
O ×1 at 0.2445 0.4737 0.1751; neighbours 2 Ni at 1.91 Å, 4 Sr at 2.61–2.71 Å
O ×1 at 0.8166 0.5107 0.5950; neighbours 1 Ni at 1.82 Å, 4 Sr at 2.34–3.23 Å
O ×1 at 0.7982 0.8752 0.4941; neighbours 1 Ni at 1.83 Å, 4 Sr at 2.33–2.79 Å
O ×1 at 0.8079 0.6340 0.8563; neighbours 1 Ni at 1.81 Å, 4 Sr at 2.34–2.81 Å
O ×1 at 0.2887 0.8320 0.9953; neighbours 1 Ni at 1.86 Å, 1 Na at 2.34 Å, 4 Sr at 2.48–2.73 Å
O ×1 at 0.2890 0.1650 0.8412; neighbours 1 Ni at 1.88 Å, 1 Na at 2.29 Å, 4 Sr at 2.48–2.70 Å
O ×1 at 0.2864 0.9899 0.1704; neighbours 1 Ni at 1.87 Å, 1 Na at 2.34 Å, 4 Sr at 2.47–2.70 Å
O ×1 at 0.7157 0.0188 0.1544; neighbours 1 Ni at 1.86 Å, 1 Na at 2.32 Å, 4 Sr at 2.54–2.63 Å
O ×1 at 0.7179 0.8253 0.0165; neighbours 1 Ni at 1.86 Å, 1 Na at 2.32 Å, 4 Sr at 2.46–2.67 Å
O ×1 at 0.7232 0.1568 0.8315; neighbours 1 Ni at 1.86 Å, 1 Na at 2.31 Å, 4 Sr at 2.51–2.64 Å
O ×1 at 0.0054 0.9839 0.8534; neighbours 2 Ni at 1.94 Å, 4 Sr at 2.54–2.62 Å
O ×1 at 0.0046 0.1580 0.9944; neighbours 2 Ni at 1.94 Å, 4 Sr at 2.51–2.59 Å
O ×1 at 0.0007 0.8402 0.1647; neighbours 2 Ni at 1.97 Å, 4 Sr at 2.56–2.66 Å
O ×1 at 0.4618 0.8376 0.6996; neighbours 1 Ni at 1.81 Å, 4 Sr at 2.33–2.76 Å
O ×1 at 0.4681 0.4619 0.8434; neighbours 1 Ni at 1.82 Å, 4 Sr at 2.35–2.71 Å
O ×1 at 0.4578 0.6901 0.4705; neighbours 1 Ni at 1.82 Å, 4 Sr at 2.33–2.70 Å
O ×1 at 0.5404 0.3039 0.1929; neighbours 2 Ni at 1.87–2.07 Å, 4 Sr at 2.50–2.76 Å
O ×1 at 0.5544 0.4950 0.3103; neighbours 2 Ni at 1.89–2.09 Å, 4 Sr at 2.51–2.78 Å
O ×1 at 0.5367 0.1856 0.5038; neighbours 2 Ni at 1.87–2.07 Å, 4 Sr at 2.56–2.69 Å
O ×1 at 0.9266 0.3583 0.1822; neighbours 2 Ni at 1.84–2.06 Å, 4 Sr at 2.57–3.24 Å
O ×1 at 0.9205 0.2139 0.4860; neighbours 2 Ni at 1.84–1.99 Å, 4 Sr at 2.48–3.26 Å
Volume 620.1 Å³ per formula unit, formation energy -2.211 eV/atom

### NaNp3
Space group I4/mmm (No. 139), 8 atoms in the conventional cell
Cell: a = 4.636 Å, c = 9.712 Å
Na ×2 at 0.5000 0.5000 0.5000; neighbours 12 Np at 3.28–3.36 Å
Np ×4 at 0.5000 0.0000 0.7500; neighbours 12 Np at 3.28–4.64 Å, 4 Na at 3.36 Å
Np ×2 at 0.0000 0.0000 0.5000; neighbours 4 Na at 3.28 Å, 12 Np at 3.36–4.64 Å
Volume 104.4 Å³ per formula unit, formation energy 0.740 eV/atom

### Na3NpO8
Space group P2_1/c (No. 14), 24 atoms in the conventional cell
Cell: a = 6.332 Å, b = 8.162 Å, c = 7.570 Å, β = 124.38 °
Na ×2 at 0.5000 0.0000 0.0000; neighbours 6 O at 2.30–2.38 Å
Na ×4 at 0.0687 0.2969 0.0669; neighbours 7 O at 2.35–2.85 Å
Np ×2 at 0.5000 0.5000 0.0000; neighbours 8 O at 1.87–3.17 Å
O ×4 at 0.0906 0.5762 0.6755; neighbours 1 O at 1.33 Å, 2 Na at 2.35–2.85 Å, 1 Np at 2.44 Å
O ×4 at 0.3189 0.5305 0.1285; neighbours 1 Np at 1.89 Å, 3 Na at 2.35–2.47 Å
O ×4 at 0.3932 0.2816 0.9453; neighbours 1 Np at 1.87 Å, 3 Na at 2.37–2.69 Å
O ×4 at 0.0807 0.9580 0.8847; neighbours 1 O at 1.33 Å, 2 Na at 2.30–2.40 Å, 1 Np at 3.17 Å
Volume 161.4 Å³ per formula unit, formation energy -1.717 eV/atom

### Na3NpO6
Space group Cc (No. 9), 40 atoms in the conventional cell
Cell: a = 10.255 Å, b = 5.776 Å, c = 11.321 Å, β = 116.65 °
Na ×4 at 0.7180 0.3706 0.5014; neighbours 6 O at 2.29–2.43 Å
Na ×4 at 0.1551 0.3522 0.6792; neighbours 4 O at 2.27–2.35 Å
Na ×4 at 0.9783 0.3885 0.3214; neighbours 4 O at 2.27–2.36 Å
Np ×4 at 0.8888 0.8708 0.4994; neighbours 6 O at 1.91–1.95 Å
O ×4 at 0.9350 0.1464 0.6042; neighbours 1 Np at 1.91 Å, 2 Na at 2.35–2.38 Å
O ×4 at 0.8300 0.5949 0.3949; neighbours 1 Np at 1.91 Å, 2 Na at 2.36–2.39 Å
O ×4 at 0.0704 0.7125 0.6000; neighbours 1 Np at 1.92 Å, 2 Na at 2.28–2.43 Å
O ×4 at 0.9717 0.0274 0.3991; neighbours 1 Np at 1.92 Å, 2 Na at 2.28–2.43 Å
O ×4 at 0.8147 0.7110 0.6091; neighbours 1 Np at 1.95 Å, 3 Na at 2.27–2.30 Å
O ×4 at 0.7067 0.0329 0.3904; neighbours 1 Np at 1.95 Å, 3 Na at 2.27–2.30 Å
Volume 149.8 Å³ per formula unit, formation energy -1.855 eV/atom